Mixtures of solids and their lowest-energy products at 0 K (calculated, machine-learned potential)

2 CoCl2 + Zr → 2 Co + ZrCl4   -3.74 ± 0.14 eV
HgS + MoS2: no products of lower energy found
HfI4 + AcI3: no products of lower energy found
Rh2Se3 + 2 Gd → 2 Rh + Gd2Se3   -8.29 ± 0.3 eV
EuTe + CaTe: no products of lower energy found
PrN + Hf → Pr + HfN   -0.62 ± 0.3 eV
Dy2Se3 + HgSe: no products of lower energy found
ZnSe + PuSe2: no products of lower energy found
PbO2 + Pu → Pb + PuO2   -8.01 ± 0.08 eV
RhF3 + 3 Li → Rh + 3 LiF   -12.70 ± 0.14 eV